## MgN2O6 polymorphs (calculated, ±1.4 kcal/mol)

1) Pca2_1, 101.6 Å³ per formula unit, energy above the lowest 2.0 kcal/mol
   Mg: 6 O at 2.07–2.14 Å
   N: 3 O at 1.24 Å
   O: 1 N at 1.24 Å, 1 Mg at 2.07–2.14 Å

2) R-3, 101.1 Å³ per formula unit, energy above the lowest 0.0 kcal/mol
   Mg: 6 O at 2.03–2.12 Å
   N: 3 O at 1.24 Å
   O: 1 N at 1.24 Å, 1 Mg at 2.03–2.12 Å

3) Pa-3, 104.9 Å³ per formula unit, energy above the lowest 0.6 kcal/mol
   Mg: 6 O at 2.09 Å
   N: 3 O at 1.24 Å
   O: 1 N at 1.24 Å, 1 Mg at 2.09 Å

* * *

## MgNb2B2O8 polymorphs (±7 meV/atom)

1) C2/m, 129.7 Å³ per formula unit, relative energy 98 meV/atom; a = 8.996 Å, b = 6.452 Å, c = 5.428 Å, β = 124.6 °
   Mg (0.000, 0.500, 0.500): 6 O at 1.90–2.10 Å
   Nb (0.282, 0.500, 0.165): 7 O at 1.97–2.17 Å
   B (0.281, 0.500, 0.648): 4 O at 1.41–1.51 Å
   O (0.129, 0.500, 0.320): 1 B at 1.51 Å, 1 Mg at 1.90 Å, 1 Nb at 1.97 Å
   O (0.263, 0.832, 0.208): 1 B at 1.51 Å, 1 Mg at 2.10 Å, 2 Nb at 2.13–2.17 Å
   O (0.062, 0.000, 0.350): 1 B at 1.41 Å, 2 Nb at 2.12–2.17 Å

2) C2, 119.3 Å³ per formula unit, relative energy 0 meV/atom; a = 8.449 Å, b = 6.584 Å, c = 5.424 Å, β = 127.7 °
   Mg (0.500, 0.217, 0.000): 6 O at 1.92–2.05 Å
   Nb (0.241, 0.515, 0.620): 8 O at 2.09–2.29 Å
   B (0.270, 0.492, 0.148): 4 O at 1.42–1.57 Å
   O (0.082, 0.526, 0.799): 1 B at 1.57 Å, 1 Mg at 2.04 Å, 2 Nb at 2.09–2.24 Å
   O (0.253, 0.834, 0.694): 1 B at 1.43 Å, 2 Nb at 2.10–2.13 Å
   O (0.279, 0.673, 0.326): 1 B at 1.50 Å, 1 Mg at 1.92 Å, 2 Nb at 2.09–2.29 Å
   O (0.076, 0.976, 0.885): 1 B at 1.42 Å, 1 Mg at 2.05 Å, 2 Nb at 2.14–2.27 Å

* * *

## MgNb2I6O2 polymorphs

a) C2, 304.3 Å³ per formula unit, energy above the lowest 0 meV/atom
   Mg: 6 I at 2.85–2.92 Å
   Nb: 2 O at 1.80–2.16 Å, 4 I at 2.72–3.07 Å
   I: 0 to 2 Mg at 2.85–2.92 Å, 1 to 2 Nb at 2.72–3.07 Å
   O: 2 Nb at 1.80–2.16 Å

b) P1, 310.5 Å³ per formula unit, energy above the lowest 54 meV/atom
   Mg: 1 O at 2.20 Å, 5 I at 2.75–2.87 Å
   Nb: 2 O at 1.83–2.11 Å, 4 I at 2.72–3.05 Å
   I: 1 to 2 Nb at 2.72–3.05 Å, 0 to 2 Mg at 2.75–2.87 Å
   O: 2 Nb at 1.83–2.11 Å, 0 to 1 Mg at 2.20 Å

c) P1, 320.4 Å³ per formula unit, energy above the lowest 90 meV/atom
   Mg: 1 O at 2.09 Å, 5 I at 2.82–2.88 Å
   Nb: 2 O at 1.90–2.01 Å, 4 I at 2.64–3.18 Å
   I: 0 to 2 Mg at 2.82–2.88 Å, 1 to 2 Nb at 2.64–3.18 Å
   O: 2 Nb at 1.90–2.01 Å, 0 to 1 Mg at 2.09 Å